## Isostructural TNi12B6, T = Eu, Gd, Tb and Dy, R-3m (No. 166) (computed, machine-learned potential, ±1.2 kcal/mol per atom)

| compound | a (Å) | c (Å) | volume per formula unit (Å³) | formation energy from the elements (kcal/mol) |
| --- | --- | --- | --- | --- |
| EuNi12B6 | 9.524 | 7.376 | 193.2 | -145 |
| GdNi12B6 | 9.473 | 7.340 | 190.1 | -162 |
| TbNi12B6 | 9.467 | 7.331 | 189.7 | -161 |
| DyNi12B6 | 9.463 | 7.325 | 189.4 | -161 |

---

## Mixtures of solids and their lowest-energy products at 0 K

B2O3 + ReO2: no products of lower energy found
3 Yb2Se3 + 4 Pd ⟶ Pd4Se + 2 Yb3Se4   -0.57 ± 0.7 eV
GaCl3 + BiCl3: no products of lower energy found
PCl5 + 4 TlCl ⟶ PCl3 + 2 Tl2Cl3   -0.46 ± 0.1 eV
2 MoO2 + 2 Cs ⟶ Mo + Cs2MoO4   -3.57 ± 0.16 eV
2 PuS2 + Eu2S3 ⟶ 2 EuS2 + Pu2S3   -0.30 ± 0.3 eV
WF6 + TaF5: no products of lower energy found
CeI3 + Hg2I2: no products of lower energy found